Crystal structures (computed, ±1.2 kcal/mol per atom)

Pb4H2SO8
Space group P-1 (No. 2), 30 atoms in the conventional cell
Cell: a = 6.353 Å, b = 7.364 Å, c = 10.257 Å, α = 75.33 °, β = 78.76 °, γ = 87.33 °
H ×2 at 0.5326 0.1544 0.7088; neighbours 1 O at 0.97 Å
H ×2 at 0.8644 0.2841 0.6665; neighbours 1 O at 0.97 Å
Pb ×2 at 0.7706 0.3863 0.9713; neighbours 6 O at 2.30–2.90 Å
Pb ×2 at 0.7537 0.8835 0.9970; neighbours 5 O at 2.25–3.05 Å
Pb ×2 at 0.2248 0.4850 0.6774; neighbours 6 O at 2.24–2.94 Å
Pb ×2 at 0.1714 0.0010 0.6808; neighbours 7 O at 2.27–3.02 Å
S ×2 at 0.7037 0.7651 0.6763; neighbours 4 O at 1.47–1.50 Å
O ×2 at 0.6082 0.8019 0.2552; neighbours 1 H at 0.97 Å, 3 Pb at 2.33–2.55 Å
O ×2 at 0.8632 0.5845 0.0933; neighbours 4 Pb at 2.24–2.31 Å
O ×2 at 0.9592 0.2532 0.7319; neighbours 1 H at 0.97 Å, 3 Pb at 2.34–2.90 Å
O ×2 at 0.1095 0.8980 0.9130; neighbours 4 Pb at 2.25–2.32 Å
O ×2 at 0.8693 0.6916 0.7620; neighbours 1 S at 1.50 Å, 4 Pb at 2.69–3.05 Å
O ×2 at 0.4893 0.7069 0.7606; neighbours 1 S at 1.48 Å, 3 Pb at 2.78–2.96 Å
O ×2 at 0.7424 0.6873 0.5553; neighbours 1 S at 1.47 Å, 2 Pb at 2.87–2.94 Å
O ×2 at 0.7203 0.9716 0.6356; neighbours 1 S at 1.47 Å, 1 Pb at 3.02 Å
Volume 227.7 Å³ per formula unit, formation energy -460 kcal/mol

Pb4V6H2Se3O26
Space group P2_1 (No. 4), 82 atoms in the conventional cell
Cell: a = 7.129 Å, b = 21.179 Å, c = 7.143 Å, β = 94.63 °
V ×2 at 0.1880 0.2016 0.1837; neighbours 5 O at 1.65–1.99 Å
V ×2 at 0.4026 0.6199 0.1318; neighbours 5 O at 1.62–2.07 Å
V ×2 at 0.0193 0.4144 0.8382; neighbours 5 O at 1.64–2.01 Å
V ×2 at 0.6524 0.4980 0.1489; neighbours 5 O at 1.63–1.96 Å
V ×2 at 0.0976 0.1170 0.7992; neighbours 6 O at 1.61–2.65 Å
V ×2 at 0.8399 0.0012 0.7952; neighbours 6 O at 1.61–2.52 Å
H ×2 at 0.3954 0.0752 0.2916; neighbours 1 O at 0.97 Å
H ×2 at 0.5997 0.0606 0.3699; neighbours 1 O at 0.98 Å
Pb ×2 at 0.5189 0.4278 0.6236; neighbours 8 O at 2.47–2.79 Å
Pb ×2 at 0.9348 0.3584 0.3323; neighbours 8 O at 2.47–2.84 Å
Pb ×2 at 0.2858 0.2607 0.6882; neighbours 9 O at 2.46–2.89 Å
Pb ×2 at 0.7108 0.1974 0.4028; neighbours 7 O at 2.41–2.69 Å
Se ×2 at 0.4296 0.3353 0.1839; neighbours 3 O at 1.69–1.74 Å
Se ×2 at 0.7843 0.2831 0.8406; neighbours 3 O at 1.69–1.74 Å
Se ×2 at 0.9833 0.5571 0.6850; neighbours 3 O at 1.65–1.73 Å
O ×2 at 0.9046 0.3448 0.9587; neighbours 1 Se at 1.74 Å, 1 V at 1.92 Å, 1 Pb at 2.68 Å
O ×2 at 0.2067 0.3821 0.7608; neighbours 1 V at 1.64 Å, 2 Pb at 2.68 Å
O ×2 at 0.8968 0.2783 0.6421; neighbours 1 Se at 1.69 Å, 3 Pb at 2.69–2.82 Å
O ×2 at 0.0638 0.5039 0.8576; neighbours 1 Se at 1.73 Å, 2 V at 1.92–2.52 Å
O ×2 at 0.8655 0.4180 0.6481; neighbours 1 V at 1.68 Å, 2 Pb at 2.47–2.67 Å
O ×2 at 0.1283 0.1892 0.9157; neighbours 2 V at 1.75–1.95 Å, 1 Pb at 2.55 Å
O ×2 at 0.1061 0.4269 0.1112; neighbours 2 V at 1.74–2.01 Å, 1 Pb at 2.53 Å
O ×2 at 0.3942 0.5222 0.1248; neighbours 3 V at 1.86–2.07 Å
O ×2 at 0.6774 0.4635 0.9488; neighbours 1 V at 1.63 Å, 1 Pb at 2.61 Å
O ×2 at 0.3294 0.3391 0.3898; neighbours 1 Se at 1.69 Å, 3 Pb at 2.74–2.84 Å
O ×2 at 0.3073 0.2737 0.0681; neighbours 1 Se at 1.74 Å, 1 V at 1.96 Å, 1 Pb at 2.72 Å
O ×2 at 0.0126 0.2378 0.2756; neighbours 1 V at 1.65 Å, 2 Pb at 2.55–2.65 Å
O ×2 at 0.5801 0.3195 0.7655; neighbours 1 Se at 1.70 Å, 2 Pb at 2.46–2.53 Å
O ×2 at 0.3589 0.1952 0.3523; neighbours 1 V at 1.65 Å, 2 Pb at 2.51–2.86 Å
O ×2 at 0.6465 0.4401 0.3117; neighbours 1 V at 1.69 Å, 2 Pb at 2.49–2.68 Å
O ×2 at 0.8150 0.0910 0.3523; neighbours 1 Se at 1.65 Å, 1 Pb at 2.41 Å
O ×2 at 0.7869 0.9824 0.5787; neighbours 1 V at 1.61 Å, 1 Pb at 2.77 Å
O ×2 at 0.1555 0.5973 0.1861; neighbours 3 V at 1.86–2.04 Å
O ×2 at 0.8818 0.6106 0.8289; neighbours 1 Se at 1.73 Å, 2 V at 1.99–2.65 Å
O ×2 at 0.1061 0.1418 0.5872; neighbours 1 V at 1.61 Å, 1 Pb at 2.89 Å
O ×2 at 0.5566 0.1783 0.7098; neighbours 1 V at 1.68 Å, 2 Pb at 2.56–2.60 Å
O ×2 at 0.6405 0.3002 0.2467; neighbours 1 Se at 1.70 Å, 2 Pb at 2.47 Å
O ×2 at 0.0958 0.0246 0.7819; neighbours 3 V at 1.90–1.96 Å
O ×2 at 0.3481 0.0905 0.8626; neighbours 3 V at 1.88–1.96 Å
O ×2 at 0.3804 0.6555 0.9306; neighbours 1 V at 1.62 Å, 1 Pb at 2.58 Å
O ×2 at 0.4673 0.0508 0.3867; neighbours 2 H at 0.97–0.98 Å, 1 Pb at 2.61 Å
Volume 537.4 Å³ per formula unit, formation energy -1670 kcal/mol

Pb4V6H2Se3O26
Space group P-1 (No. 2), 82 atoms in the conventional cell
Cell: a = 7.131 Å, b = 7.137 Å, c = 21.398 Å, α = 90.22 °, β = 98.32 °, γ = 94.44 °
V ×2 at 0.9295 0.7041 0.3062; neighbours 6 O at 1.61–2.67 Å
V ×2 at 0.1353 0.6998 0.1905; neighbours 6 O at 1.61–2.51 Å
V ×2 at 0.8733 0.3225 0.3912; neighbours 5 O at 1.64–1.99 Å
V ×2 at 0.9552 0.3307 0.1043; neighbours 5 O at 1.64–2.01 Å
V ×2 at 0.4306 0.6332 0.3096; neighbours 5 O at 1.62–2.07 Å
V ×2 at 0.6264 0.6478 0.1877; neighbours 5 O at 1.63–1.96 Å
H ×2 at 0.6164 0.2087 0.2668; neighbours 1 O at 0.97 Å
H ×2 at 0.4042 0.1334 0.2525; neighbours 1 O at 0.98 Å
Pb ×2 at 0.4614 0.1216 0.1201; neighbours 8 O at 2.48–2.80 Å
Pb ×2 at 0.3509 0.1023 0.3889; neighbours 7 O at 2.42–2.70 Å
Pb ×2 at 0.1596 0.1697 0.9538; neighbours 8 O at 2.42–2.87 Å
Pb ×2 at 0.8039 0.8171 0.4485; neighbours 9 O at 2.49–2.86 Å
Se ×2 at 0.6625 0.3197 0.9731; neighbours 3 O at 1.69–1.74 Å
Se ×2 at 0.3072 0.6646 0.4747; neighbours 3 O at 1.69–1.74 Å
Se ×2 at 0.9845 0.1841 0.2472; neighbours 3 O at 1.65–1.73 Å
O ×2 at 0.4949 0.7953 0.3678; neighbours 1 V at 1.68 Å, 2 Pb at 2.56–2.59 Å
O ×2 at 0.8033 0.1411 0.1088; neighbours 1 V at 1.68 Å, 2 Pb at 2.48–2.64 Å
O ×2 at 0.4737 0.2544 0.0107; neighbours 1 Se at 1.70 Å, 2 Pb at 2.42–2.54 Å
O ×2 at 0.5926 0.8098 0.1305; neighbours 1 V at 1.69 Å, 2 Pb at 2.48–2.70 Å
O ×2 at 0.7662 0.1162 0.9693; neighbours 1 Se at 1.69 Å, 3 Pb at 2.66–2.87 Å
O ×2 at 0.5318 0.7370 0.5084; neighbours 1 Se at 1.70 Å, 2 Pb at 2.48–2.51 Å
O ×2 at 0.2150 0.5539 0.5371; neighbours 1 Se at 1.74 Å, 1 V at 1.97 Å, 1 Pb at 2.66 Å
O ×2 at 0.1823 0.9161 0.1728; neighbours 1 V at 1.61 Å, 1 Pb at 2.75 Å
O ×2 at 0.1279 0.2492 0.0720; neighbours 1 V at 1.64 Å, 2 Pb at 2.63–2.68 Å
O ×2 at 0.7017 0.1520 0.3865; neighbours 1 V at 1.65 Å, 2 Pb at 2.51–2.83 Å
O ×2 at 0.6385 0.4474 0.1524; neighbours 1 V at 1.63 Å, 1 Pb at 2.60 Å
O ×2 at 0.9336 0.9172 0.3316; neighbours 1 V at 1.61 Å, 1 Pb at 2.86 Å
O ×2 at 0.0659 0.2356 0.4274; neighbours 1 V at 1.64 Å, 2 Pb at 2.55–2.72 Å
O ×2 at 0.1975 0.8665 0.4699; neighbours 1 Se at 1.69 Å, 3 Pb at 2.70–2.85 Å
O ×2 at 0.8901 0.7177 0.2141; neighbours 3 V at 1.90–1.95 Å
O ×2 at 0.6670 0.6419 0.2800; neighbours 3 V at 1.88–1.96 Å
O ×2 at 0.9002 0.3287 0.3001; neighbours 1 Se at 1.73 Å, 2 V at 1.99–2.67 Å
O ×2 at 0.0398 0.3547 0.1939; neighbours 1 Se at 1.73 Å, 2 V at 1.93–2.51 Å
O ×2 at 0.8108 0.4433 0.0339; neighbours 1 Se at 1.74 Å, 1 V at 1.91 Å, 1 Pb at 2.76 Å
O ×2 at 0.2011 0.1528 0.2821; neighbours 1 Se at 1.65 Å, 1 Pb at 2.42 Å
O ×2 at 0.9279 0.5906 0.3785; neighbours 2 V at 1.75–1.95 Å, 1 Pb at 2.49 Å
O ×2 at 0.0500 0.6035 0.1163; neighbours 2 V at 1.73–2.01 Å, 1 Pb at 2.62 Å
O ×2 at 0.1725 0.6833 0.2870; neighbours 3 V at 1.85–2.05 Å
O ×2 at 0.3794 0.6198 0.2119; neighbours 3 V at 1.87–2.07 Å
O ×2 at 0.4293 0.4339 0.3455; neighbours 1 V at 1.62 Å, 1 Pb at 2.60 Å
O ×2 at 0.5315 0.1146 0.2422; neighbours 2 H at 0.97–0.98 Å, 1 Pb at 2.59 Å
Volume 537.1 Å³ per formula unit, formation energy -1670 kcal/mol

---

Crystal structure (±5 kJ/mol per atom)

Pb5V3HO13
Space group P6_3 (No. 173), 44 atoms in the conventional cell
Cell: a = 10.130 Å, c = 7.420 Å
V ×6 at 0.3742 0.9718 0.2405; neighbours 4 O at 1.71–1.73 Å
H ×2 at 0.0000 0.0000 0.4564; neighbours 1 O at 0.97 Å
Pb ×2 at 0.6667 0.3333 0.9967; neighbours 9 O at 2.52–2.99 Å
Pb ×2 at 0.3333 0.6667 0.9798; neighbours 9 O at 2.45–3.00 Å
Pb ×6 at 0.0054 0.7568 0.2570; neighbours 7 O at 2.41–3.04 Å
O ×6 at 0.4941 0.1667 0.2453; neighbours 1 V at 1.73 Å, 3 Pb at 2.45–3.04 Å
O ×6 at 0.4756 0.8769 0.2454; neighbours 1 V at 1.72 Å, 3 Pb at 2.43–2.73 Å
O ×6 at 0.2605 0.9143 0.0526; neighbours 1 V at 1.71 Å, 3 Pb at 2.41–3.00 Å
O ×6 at 0.7496 0.0946 0.9181; neighbours 1 V at 1.71 Å, 3 Pb at 2.47–2.99 Å
O ×2 at 0.0000 0.0000 0.3261; neighbours 1 H at 0.97 Å, 3 Pb at 2.54 Å
Volume 329.7 Å³ per formula unit, formation energy -3864 kJ/mol
Same arrangement of atoms: Ca5HAs3O13, Ba5V3HO13, Ca5HP3O13